Crystal structures (calculated, ±5 kJ/mol per atom)

### Li4Sr3Si2N6
Space group C2/m (No. 12), 30 atoms in the conventional cell
Cell: a = 6.084 Å, b = 9.632 Å, c = 6.182 Å, β = 90.30 °
Sr ×4; neighbours 8 N at 2.61–3.26 Å
Sr ×2; neighbours 6 N at 2.66–3.03 Å
Li ×8; neighbours 4 N at 2.01–2.35 Å
Si ×4; neighbours 4 N at 1.72–1.87 Å, 1 Si at 2.53 Å
N ×8; neighbours 1 Si at 1.72 Å, 3 Li at 2.01–2.13 Å, 3 Sr at 2.61–2.67 Å
N ×4; neighbours 2 Si at 1.81–1.87 Å, 2 Li at 2.35 Å, 5 Sr at 2.78–3.26 Å
Volume 181.1 Å³ per formula unit, formation energy -1496 kJ/mol

### CaSm4Tm4O12
Space group Pm (No. 6), 21 atoms in the conventional cell
Cell: a = 6.370 Å, b = 7.325 Å, c = 6.460 Å, β = 91.32 °
Ca ×1; neighbours 6 O at 2.25–2.48 Å
Sm ×1; neighbours 8 O at 2.28–3.29 Å
Sm ×1; neighbours 6 O at 2.33–3.04 Å
Sm ×1; neighbours 8 O at 2.29–3.13 Å
Sm ×1; neighbours 8 O at 2.26–2.70 Å
Tm ×2; neighbours 5 O at 2.17–2.38 Å
Tm ×2; neighbours 7 O at 2.16–3.05 Å
O ×1; neighbours 4 Tm at 2.31–2.38 Å, 2 Sm at 2.46–3.04 Å
O ×2; neighbours 2 Tm at 2.22–2.23 Å, 3 Sm at 2.33–3.13 Å
O ×2; neighbours 2 Tm at 2.27–2.31 Å, 2 Sm at 2.40–2.48 Å, 1 Ca at 2.48 Å
O ×1; neighbours 2 Tm at 2.16 Å, 2 Sm at 2.29–2.53 Å, 1 Ca at 2.42 Å
O ×1; neighbours 2 Tm at 2.19 Å, 2 Sm at 2.26–2.33 Å
O ×2; neighbours 1 Tm at 2.26 Å, 4 Sm at 2.37–3.29 Å
O ×2; neighbours 2 Tm at 2.17–3.05 Å, 1 Ca at 2.25 Å, 2 Sm at 2.28–2.52 Å
O ×1; neighbours 1 Ca at 2.30 Å, 2 Sm at 2.33–2.51 Å, 2 Tm at 2.37 Å
Volume 301.3 Å³ per formula unit, formation energy -7013 kJ/mol

### K3LiNb6O15
Space group Pc (No. 7), 50 atoms in the conventional cell
Cell: a = 4.047 Å, b = 12.715 Å, c = 12.675 Å, β = 90.54 °
K ×2; neighbours 12 O at 2.74–2.96 Å
K ×2; neighbours 13 O at 2.84–3.54 Å
K ×2; neighbours 12 O at 2.81–3.36 Å
Li ×2; neighbours 5 O at 2.01–2.37 Å
Nb ×2; neighbours 6 O at 1.90–2.11 Å, 1 Nb at 2.75 Å
Nb ×2; neighbours 6 O at 1.96–2.10 Å, 1 Nb at 2.62 Å
Nb ×2; neighbours 6 O at 2.12–2.25 Å, 3 Nb at 2.62–2.75 Å
Nb ×2; neighbours 6 O at 1.91–2.10 Å, 1 Nb at 2.66 Å
Nb ×2; neighbours 6 O at 1.87–2.20 Å
Nb ×2; neighbours 6 O at 1.85–2.20 Å
O ×2; neighbours 3 Nb at 1.95–2.25 Å, 2 K at 3.06–3.12 Å
O ×2; neighbours 3 Nb at 2.01–2.15 Å, 2 K at 2.98–3.13 Å
O ×2; neighbours 2 Nb at 1.90–2.03 Å, 4 K at 2.82–3.25 Å
O ×2; neighbours 3 Nb at 1.96–2.20 Å, 2 K at 2.95–3.31 Å
O ×2; neighbours 2 Nb at 1.91–2.00 Å, 3 K at 2.74–3.54 Å
O ×2; neighbours 3 Nb at 2.02–2.15 Å, 2 K at 3.06–3.15 Å
O ×2; neighbours 3 Nb at 2.05–2.12 Å, 2 K at 2.84–2.88 Å
O ×2; neighbours 3 Nb at 1.98–2.20 Å, 2 K at 2.96 Å
O ×2; neighbours 2 Nb at 1.90–2.06 Å, 1 Li at 2.28 Å, 2 K at 2.88–3.01 Å
O ×2; neighbours 2 Nb at 1.90–2.02 Å, 2 K at 2.75–2.80 Å
O ×2; neighbours 2 Nb at 1.87–2.20 Å, 1 Li at 2.01 Å, 3 K at 2.95–3.33 Å
O ×2; neighbours 2 Nb at 1.89–2.09 Å, 4 K at 2.84–3.22 Å
O ×2; neighbours 2 Nb at 1.91–2.02 Å, 1 Li at 2.37 Å, 2 K at 2.81–2.96 Å
O ×2; neighbours 2 Nb at 1.93–2.10 Å, 1 Li at 2.12 Å, 2 K at 2.82–3.04 Å
O ×2; neighbours 2 Nb at 1.85–2.20 Å, 1 Li at 2.09 Å, 3 K at 2.90–3.36 Å
Volume 326.1 Å³ per formula unit, formation energy -6371 kJ/mol

### Na3CrF6
Space group P2_1/c (No. 14), 20 atoms in the conventional cell
Cell: a = 5.420 Å, b = 5.672 Å, c = 9.478 Å, β = 124.24 °
Na ×4; neighbours 8 F at 2.27–2.93 Å
Na ×2; neighbours 6 F at 2.20–2.27 Å
Cr ×2; neighbours 6 F at 1.90 Å
F ×4; neighbours 1 Cr at 1.91 Å, 4 Na at 2.27–2.93 Å
F ×4; neighbours 1 Cr at 1.90 Å, 4 Na at 2.20–2.72 Å
F ×4; neighbours 1 Cr at 1.91 Å, 3 Na at 2.27–2.31 Å
Volume 120.4 Å³ per formula unit, formation energy -2964 kJ/mol

### Cs3Mo5P6O25
Space group P1 (No. 1), 78 atoms in the conventional cell
Cell: a = 9.295 Å, b = 11.814 Å, c = 11.825 Å, α = 60.05 °, β = 89.99 °, γ = 89.99 °
Cs: neighbours 13 O at 2.98–4.05 Å
Mo: neighbours 6 O at 1.99–2.13 Å, 0 to 3 Mo at 2.51–2.70 Å
P: neighbours 4 O at 1.49–1.61 Å
O: neighbours 0 to 3 Mo at 1.99–2.13 Å, 1 to 3 Cs at 2.98–4.05 Å, 0 to 2 P at 1.49–1.61 Å
Volume 562.6 Å³ per formula unit, formation energy -8864 kJ/mol

### Ba3YIrRuO9
Space group P6_3mc (No. 186), 30 atoms in the conventional cell
Cell: a = 5.856 Å, c = 14.472 Å
Ba ×2; neighbours 12 O at 2.89–3.03 Å
Ba ×2; neighbours 12 O at 2.88–3.11 Å
Ba ×2; neighbours 12 O at 2.93–2.96 Å
Y ×2; neighbours 6 O at 2.17–2.21 Å
Ir ×2; neighbours 6 O at 1.96–2.03 Å, 1 Ru at 2.49 Å
Ru ×2; neighbours 6 O at 1.92–2.01 Å, 1 Ir at 2.49 Å
O ×6; neighbours 1 Ru at 2.01 Å, 1 Ir at 2.03 Å, 4 Ba at 2.88–2.93 Å
O ×6; neighbours 1 Ru at 1.92 Å, 1 Y at 2.21 Å, 4 Ba at 2.93–3.11 Å
O ×6; neighbours 1 Ir at 1.96 Å, 1 Y at 2.17 Å, 4 Ba at 2.93–3.03 Å
Volume 214.9 Å³ per formula unit, formation energy -3538 kJ/mol

---

Crystal structures (±0.05 eV per atom)

Mg3Si2
Space group C2/c (No. 15), 20 atoms in the conventional cell
Cell: a = 8.318 Å, b = 7.298 Å, c = 6.481 Å, β = 104.16 °
Mg ×8; neighbours 5 Si at 2.66–3.00 Å, 8 Mg at 3.07–3.49 Å
Mg ×4; neighbours 4 Si at 2.68–2.89 Å, 8 Mg at 3.07–3.49 Å
Si ×8; neighbours 1 Si at 2.47 Å, 7 Mg at 2.66–3.00 Å
Volume 95.4 Å³ per formula unit, formation energy -0.28 eV per formula unit

---

CoPO4
Space group Pnma (No. 62), 24 atoms in the conventional cell
Cell: a = 9.565 Å, b = 5.783 Å, c = 4.780 Å
Co ×4; neighbours 6 O at 1.84–2.09 Å
P ×4; neighbours 4 O at 1.52–1.55 Å
O ×4; neighbours 1 P at 1.52 Å, 1 Co at 1.86 Å
O ×4; neighbours 1 P at 1.52 Å, 1 Co at 1.84 Å
O ×8; neighbours 1 P at 1.55 Å, 2 Co at 2.08 Å
Volume 66.1 Å³ per formula unit, formation energy -11.44 eV per formula unit

---

CdCu3AlSe4
Space group P-43m (No. 215), 9 atoms in the conventional cell
Cell: a = 5.773 Å
Al ×1; neighbours 4 Se at 2.39 Å
Cd ×1; neighbours 4 Se at 2.61 Å
Cu ×3; neighbours 4 Se at 2.46 Å
Se ×4; neighbours 1 Al at 2.39 Å, 3 Cu at 2.46 Å, 1 Cd at 2.61 Å
Volume 192.4 Å³ per formula unit, formation energy -4.04 eV per formula unit

---

Li2WO12
Space group P2_1/c (No. 14), 60 atoms in the conventional cell
Cell: a = 6.871 Å, b = 10.372 Å, c = 11.321 Å, β = 91.51 °
Li ×4; neighbours 5 O at 1.88–2.43 Å
Li ×4; neighbours 5 O at 1.98–2.18 Å
W ×4; neighbours 8 O at 1.91–2.10 Å
O ×4; neighbours 1 O at 1.32 Å, 2 Li at 2.05–2.18 Å
O ×4; neighbours 1 O at 1.50 Å, 1 W at 1.99 Å, 2 Li at 2.05–2.14 Å
O ×4; neighbours 1 O at 1.51 Å, 1 W at 1.92 Å, 1 Li at 2.07 Å
O ×4; neighbours 1 O at 1.50 Å, 1 W at 1.92 Å
O ×4; neighbours 1 O at 1.20 Å, 1 Li at 2.43 Å
O ×4; neighbours 1 O at 1.51 Å, 1 W at 1.94 Å, 1 Li at 2.07 Å
O ×4; neighbours 1 O at 1.33 Å, 1 W at 2.10 Å
O ×4; neighbours 1 O at 1.51 Å, 1 W at 1.91 Å, 1 Li at 2.00 Å
O ×4; neighbours 1 O at 1.51 Å, 1 W at 1.92 Å
O ×4; neighbours 1 O at 1.33 Å, 1 W at 2.04 Å
O ×4; neighbours 2 O at 1.32–1.38 Å
O ×4; neighbours 1 O at 1.38 Å, 2 Li at 1.88–1.98 Å
Volume 201.6 Å³ per formula unit, formation energy -10.66 eV per formula unit

---

BeMo3
Space group Pm-3n (No. 223), 8 atoms in the conventional cell
Cell: a = 4.811 Å
Be ×2; neighbours 12 Mo at 2.69 Å
Mo ×6; neighbours 10 Mo at 2.41–2.95 Å, 4 Be at 2.69 Å
Volume 55.7 Å³ per formula unit, formation energy 0.12 eV per formula unit

---

CsCu6InO8
Space group Fm-3m (No. 225), 64 atoms in the conventional cell
Cell: a = 9.245 Å
Cs ×4; neighbours 24 O at 3.80 Å
In ×4; neighbours 8 O at 2.27 Å
Cu ×24; neighbours 4 O at 1.93 Å
O ×32; neighbours 3 Cu at 1.93 Å, 1 In at 2.27 Å, 3 Cs at 3.80 Å
Volume 197.6 Å³ per formula unit, formation energy -15.47 eV per formula unit